## Relaxed crystal structure (computed, ±0.05 eV per atom)

K2NaGaP2
Space group Ibam (No. 72), 24 atoms in the conventional cell
Cell: a = 6.550 Å, b = 14.367 Å, c = 6.339 Å
K ×8 at 0.2427 0.1749 0.0000
Na ×4 at 0.5000 0.5000 0.7500
Ga ×4 at 0.0000 0.5000 0.2500
P ×8 at 0.2011 0.4068 0.0000
Volume 149.1 Å³ per formula unit, formation energy -3.39 eV per formula unit

* * *

NaMg14La
Space group P-6m2 (No. 187), 16 atoms in the conventional cell
Cell: a = 6.626 Å, c = 10.385 Å
Na ×1 at 0.0000 0.0000 0.5000
La ×1 at 0.0000 0.0000 0.0000
Mg ×3 at 0.0151 0.5076 0.0000
Mg ×3 at 0.9995 0.4998 0.5000
Mg ×6 at 0.1697 0.8303 0.2539
Mg ×2 at 0.6667 0.3333 0.2405
Volume 394.8 Å³ per formula unit, formation energy 0.41 eV per formula unit